Relaxed crystal structure (computed, ±0.03 eV/atom)

Li4Co2MnO7
Space group P1 (No. 1), 28 atoms in the conventional cell
Cell: a = 2.831 Å, b = 7.551 Å, c = 11.058 Å, α = 80.57 °, β = 83.05 °, γ = 80.64 °
Li ×1; neighbours 5 O at 1.93–2.39 Å
Li ×1; neighbours 6 O at 1.90–2.29 Å
Li ×1; neighbours 6 O at 1.91–2.28 Å
Li ×1; neighbours 6 O at 1.97–2.19 Å
Li ×1; neighbours 6 O at 1.94–2.25 Å
Li ×1; neighbours 6 O at 1.94–2.26 Å
Li ×1; neighbours 6 O at 2.02–2.13 Å
Li ×1; neighbours 6 O at 1.97–2.16 Å
Mn ×1; neighbours 6 O at 1.86–1.94 Å
Mn ×1; neighbours 6 O at 1.87–2.15 Å
Co ×1; neighbours 6 O at 1.89–1.93 Å
Co ×1; neighbours 6 O at 1.83–2.04 Å
Co ×1; neighbours 6 O at 1.78–1.97 Å
Co ×1; neighbours 6 O at 1.89–1.95 Å
O ×1; neighbours 3 Mn at 1.92–2.02 Å, 2 Li at 2.17–2.22 Å
O ×1; neighbours 1 Co at 1.83 Å, 5 Li at 1.90–2.01 Å
O ×1; neighbours 3 Co at 1.92–1.97 Å, 3 Li at 2.02–2.09 Å
O ×1; neighbours 2 Mn at 1.87–2.10 Å, 1 Co at 1.95 Å, 3 Li at 1.98–2.39 Å
O ×1; neighbours 1 Mn at 1.86 Å, 2 Co at 1.96 Å, 3 Li at 2.10–2.25 Å
O ×1; neighbours 2 Co at 1.87–1.92 Å, 4 Li at 1.91–2.13 Å
O ×1; neighbours 3 Co at 1.91 Å, 3 Li at 2.07–2.18 Å
O ×1; neighbours 2 Co at 1.89 Å, 4 Li at 1.97–2.03 Å
O ×1; neighbours 3 Co at 1.89–1.93 Å, 3 Li at 1.99–2.29 Å
O ×1; neighbours 2 Co at 1.93 Å, 1 Mn at 1.94 Å, 3 Li at 2.06–2.28 Å
O ×1; neighbours 2 Mn at 1.91 Å, 1 Co at 2.04 Å, 3 Li at 2.12–2.19 Å
O ×1; neighbours 1 Co at 1.78 Å, 5 Li at 1.93–2.16 Å
O ×1; neighbours 3 Co at 1.89–1.92 Å, 3 Li at 2.09–2.26 Å
O ×1; neighbours 3 Mn at 1.91–2.15 Å, 3 Li at 2.05–2.19 Å
Volume 114.5 Å³ per formula unit, formation energy -1.853 eV/atom